# Relaxed crystal structures (computed, from a machine-learned potential, ±0.03 eV per atom)

### W7O6F30
Space group P-1 (No. 2), 43 atoms in the conventional cell
Cell: a = 8.656 Å, b = 8.877 Å, c = 8.884 Å, α = 115.28 °, β = 99.47 °, γ = 99.28 °
W ×2; neighbours 5 F at 1.83 Å, 1 O at 1.88 Å
W ×1; neighbours 6 O at 1.90 Å
W ×2; neighbours 5 F at 1.83 Å, 1 O at 1.88 Å
W ×2; neighbours 5 F at 1.83 Å, 1 O at 1.88 Å
O ×2; neighbours 2 W at 1.88–1.90 Å
O ×2; neighbours 2 W at 1.88–1.90 Å
O ×2; neighbours 2 W at 1.88–1.90 Å
F ×2; neighbours 1 W at 1.84 Å
F ×2; neighbours 1 W at 1.83 Å
F ×2; neighbours 1 W at 1.83 Å
F ×2; neighbours 1 W at 1.83 Å
F ×2; neighbours 1 W at 1.83 Å
F ×2; neighbours 1 W at 1.83 Å
F ×2; neighbours 1 W at 1.83 Å
F ×2; neighbours 1 W at 1.83 Å
F ×2; neighbours 1 W at 1.83 Å
F ×2; neighbours 1 W at 1.84 Å
F ×2; neighbours 1 W at 1.84 Å
F ×2; neighbours 1 W at 1.84 Å
F ×2; neighbours 1 W at 1.83 Å
F ×2; neighbours 1 W at 1.84 Å
F ×2; neighbours 1 W at 1.84 Å
Volume 587.9 Å³ per formula unit, formation energy -109.60 eV per formula unit

### MgSeO4
Space group Cmcm (No. 63), 24 atoms in the conventional cell
Cell: a = 5.411 Å, b = 8.142 Å, c = 6.476 Å
Mg ×4; neighbours 6 O at 2.01–2.13 Å
Se ×4; neighbours 4 O at 1.61–1.65 Å
O ×8; neighbours 1 Se at 1.65 Å, 2 Mg at 2.13 Å
O ×8; neighbours 1 Se at 1.61 Å, 1 Mg at 2.01 Å
Volume 71.3 Å³ per formula unit, formation energy -10.24 eV per formula unit

# Relaxed crystal structures (±6 kJ/mol per atom)

### MgNi2
Space group P6_3/mmc (No. 194), 24 atoms in the conventional cell
Cell: a = 4.791 Å, c = 15.713 Å
Mg ×4 at 0.0000 0.0000 0.0931
Mg ×4 at 0.3333 0.6667 0.8442
Ni ×6 at 0.5000 0.5000 0.0000
Ni ×6 at 0.1643 0.8357 0.2500
Ni ×4 at 0.3333 0.6667 0.1254
Volume 39.0 Å³ per formula unit, formation energy -51 kJ/mol

### PmTl3
Space group Pm-3m (No. 221), 4 atoms in the conventional cell
Cell: a = 4.684 Å
Pm ×1 at 0.0000 0.0000 0.0000
Tl ×3 at 0.5000 0.5000 0.0000
Volume 102.8 Å³ per formula unit, formation energy -184 kJ/mol

### BaCaSi
Space group Pnma (No. 62), 12 atoms in the conventional cell
Cell: a = 8.495 Å, b = 5.034 Å, c = 9.130 Å
Ba ×4 at 0.0260 0.7500 0.1765
Ca ×4 at 0.3577 0.2500 0.0737
Si ×4 at 0.7796 0.7500 0.6081
Volume 97.6 Å³ per formula unit, formation energy -141 kJ/mol

### U24CrFe3
Space group C222 (No. 21), 56 atoms in the conventional cell
Cell: a = 5.304 Å, b = 14.408 Å, c = 14.410 Å
U ×4 at 0.7500 0.2500 0.8430
U ×4 at 0.2500 0.2500 0.3425
U ×8 at 0.2508 0.1573 0.7506
U ×8 at 0.7508 0.0561 0.8413
U ×8 at 0.2529 0.0573 0.3394
U ×8 at 0.2502 0.1598 0.9439
U ×8 at 0.7459 0.1595 0.4427
Cr ×2 at 0.5000 0.5000 0.5000
Fe ×2 at 0.5000 0.0000 0.0000
Fe ×2 at 0.0000 0.5000 0.5000
Fe ×2 at 0.0000 0.0000 0.0000
Volume 550.6 Å³ per formula unit, formation energy 65 kJ/mol